Crystal structure (computed, machine-learned potential, ±0.03 eV/atom)

Li4Mn7P6O24
Space group Cm (No. 8), 82 atoms in the conventional cell
Cell: a = 10.984 Å, b = 13.929 Å, c = 6.627 Å, β = 105.70 °
Li ×2 at 0.3628 0.5000 0.5878; neighbours 5 O at 1.90–2.36 Å
Li ×2 at 0.6903 0.5000 0.4362; neighbours 3 O at 1.89–2.19 Å
Li ×4 at 0.0184 0.6082 0.5038; neighbours 4 O at 2.04–2.10 Å
Mn ×4 at 0.8354 0.1821 0.1927; neighbours 6 O at 2.08–2.48 Å
Mn ×2 at 0.5158 0.5000 0.0072; neighbours 6 O at 2.10–2.16 Å
Mn ×4 at 0.0153 0.6535 0.0045; neighbours 6 O at 2.05–2.60 Å
Mn ×4 at 0.6937 0.6818 0.8127; neighbours 6 O at 2.09–2.42 Å
P ×4 at 0.9210 0.1899 0.7092; neighbours 4 O at 1.52–1.56 Å
P ×2 at 0.8381 0.5000 0.1027; neighbours 4 O at 1.52–1.55 Å
P ×2 at 0.1927 0.5000 0.9036; neighbours 4 O at 1.52–1.55 Å
P ×4 at 0.1100 0.8107 0.2979; neighbours 4 O at 1.52–1.55 Å
O ×4 at 0.6975 0.3460 0.5041; neighbours 1 P at 1.52 Å, 1 Mn at 2.09 Å, 1 Li at 2.19 Å
O ×4 at 0.8472 0.7848 0.8706; neighbours 1 P at 1.55 Å, 3 Mn at 2.17–2.58 Å
O ×2 at 0.7147 0.5000 0.1643; neighbours 1 P at 1.52 Å, 1 Li at 1.89 Å, 1 Mn at 2.15 Å
O ×4 at 0.8431 0.5884 0.9625; neighbours 1 P at 1.55 Å, 2 Mn at 2.05–2.12 Å
O ×4 at 0.0172 0.8930 0.7809; neighbours 1 P at 1.55 Å, 2 Mn at 2.12–2.16 Å, 1 Li at 2.36 Å
O ×4 at 0.0054 0.2795 0.7076; neighbours 1 P at 1.56 Å, 1 Li at 2.10 Å, 2 Mn at 2.15–2.42 Å
O ×2 at 0.9530 0.5000 0.2920; neighbours 1 P at 1.52 Å, 2 Li at 2.05 Å
O ×2 at 0.0781 0.5000 0.7137; neighbours 1 P at 1.52 Å, 2 Li at 2.04 Å
O ×4 at 0.0296 0.7194 0.3039; neighbours 1 P at 1.55 Å, 1 Li at 2.06 Å, 2 Mn at 2.15–2.48 Å
O ×4 at 0.0105 0.8909 0.2229; neighbours 1 P at 1.55 Å, 2 Mn at 2.10–2.14 Å
O ×2 at 0.3167 0.5000 0.8443; neighbours 1 P at 1.52 Å, 1 Li at 1.90 Å, 1 Mn at 2.16 Å
O ×4 at 0.1840 0.7865 0.1362; neighbours 1 P at 1.55 Å, 3 Mn at 2.16–2.60 Å
O ×4 at 0.1871 0.4114 0.0432; neighbours 1 P at 1.55 Å, 2 Mn at 2.05–2.11 Å
O ×4 at 0.3329 0.3424 0.5018; neighbours 1 P at 1.52 Å, 1 Mn at 2.08 Å, 1 Li at 2.27 Å
Volume 488.1 Å³ per formula unit, formation energy -2.501 eV/atom